# Relaxed crystal structures (calculated, from a machine-learned potential, ±0.7 kcal/mol per atom)

### Pb3O4
Space group Pbam (No. 55), 28 atoms in the conventional cell
Cell: a = 8.484 Å, b = 9.082 Å, c = 6.542 Å
Pb ×4 at 0.3688 0.3303 0.5000; neighbours 4 O at 2.21–2.68 Å
Pb ×4 at 0.6528 0.3455 0.0000; neighbours 4 O at 2.21–2.85 Å
Pb ×4 at 0.0000 0.5000 0.7507; neighbours 6 O at 2.13–2.19 Å
O ×4 at 0.0992 0.3708 0.5000; neighbours 4 Pb at 2.19–2.68 Å
O ×4 at 0.1402 0.4077 0.0000; neighbours 4 Pb at 2.19–2.85 Å
O ×8 at 0.3277 0.1710 0.7504; neighbours 3 Pb at 2.13–2.21 Å
Volume 126.0 Å³ per formula unit, formation energy -175 kcal/mol

### PbO
Space group Pbcm (No. 57), 64 atoms in the conventional cell
Cell: a = 4.965 Å, b = 5.593 Å, c = 44.710 Å
Pb ×8 at 0.2378 0.7681 0.1250; neighbours 4 O at 2.28–2.33 Å
Pb ×8 at 0.2378 0.2276 0.9375; neighbours 4 O at 2.28–2.32 Å
Pb ×8 at 0.7622 0.7428 0.1875; neighbours 4 O at 2.28–2.33 Å
Pb ×4 at 0.7621 0.2284 0.2500; neighbours 4 O at 2.29–2.31 Å
Pb ×4 at 0.7623 0.2500 0.5000; neighbours 4 O at 2.28–2.32 Å
O ×8 at 0.9978 0.9735 0.9062; neighbours 4 Pb at 2.28–2.33 Å
O ×8 at 0.9928 0.4804 0.2813; neighbours 4 Pb at 2.28–2.33 Å
O ×8 at 0.9872 0.0067 0.1563; neighbours 4 Pb at 2.29–2.32 Å
O ×8 at 0.9889 0.9854 0.5312; neighbours 4 Pb at 2.28–2.32 Å
Volume 38.8 Å³ per formula unit, formation energy -52 kcal/mol

### Pb2O3
Space group Amm2 (No. 38), 10 atoms in the conventional cell
Cell: a = 4.252 Å, b = 3.318 Å, c = 10.994 Å
Pb ×2 at 0.0000 0.5000 0.0410; neighbours 6 O at 2.14–2.25 Å
Pb ×2 at 0.5000 0.5000 0.7606; neighbours 4 O at 2.34–2.36 Å
O ×2 at 0.5000 0.0000 0.6080; neighbours 4 Pb at 2.25–2.36 Å
O ×2 at 0.0000 0.0000 0.9181; neighbours 2 Pb at 2.14 Å
O ×2 at 0.0000 0.5000 0.6719; neighbours 4 Pb at 2.20–2.34 Å
Volume 77.6 Å³ per formula unit, formation energy -113 kcal/mol